Lowest-energy products of mixtures of solids, 0 K (computed)

HfF4 + AlF3: no products of lower energy found
TiBr4 + OsBr4: no products of lower energy found
TiS2 + Rb2S ⟶ RbS + RbTiS2   −33 ± 13 kJ/mol
Pm2Se3 + PdSe: no products of lower energy found
3 MnF4 + Pt ⟶ 2 MnF3 + MnPtF6   −318 ± 30 kJ/mol
PdS2 + Eu2S3 ⟶ 2 EuS2 + PdS   −14 ± 18 kJ/mol
CuTe + Li2Te: no products of lower energy found
NaI + NbI5: no products of lower energy found
PBr3 + FeBr2: no products of lower energy found
Sc2Te3 + PdTe: no products of lower energy found


3 HfF4 + 4 Y ⟶ 3 Hf + 4 YF3   -1114 ± 40 kJ/mol
EuN + Ca: no products of lower energy found
Rh2Se3 + EuSe: no products of lower energy found
Cs2Te + Pd: no products of lower energy found
WCl4 + AlCl3: no products of lower energy found
In2S3 + PdS: no products of lower energy found


HfF4 + Ti: no products of lower energy found
BCl3 + NdCl3: no products of lower energy found
3 GeF2 + 2 Ho ⟶ 3 Ge + 2 HoF3   -365 ± 5 kcal/mol


3 HfF4 + 4 Tb ⟶ 3 Hf + 4 TbF3   -970 ± 40 kJ/mol
AcI3 + CdI2: no products of lower energy found
TlI + CsI: no products of lower energy found
MoCl6 + BiCl3: no products of lower energy found
Au2O3 + Tc2O7: no products of lower energy found
Tb2O3 + Ce: no products of lower energy found
3 PtO2 + 4 Pm ⟶ 3 Pt + 2 Pm2O3   -3172 ± 20 kJ/mol
BF3 + YbF3: no products of lower energy found
WTe2 + MgTe: no products of lower energy found
2 In2Se3 + Ru ⟶ 4 InSe + RuSe2   -14 ± 40 kJ/mol